## Crystal structure (calculated, ±0.7 kcal/mol per atom)

K2NaFeF6
Space group Fm-3m (No. 225), 40 atoms in the conventional cell
Cell: a = 8.246 Å
K ×8 at 0.2500 0.7500 0.2500
Na ×4 at 0.0000 0.0000 0.0000
Fe ×4 at 0.0000 0.5000 0.0000
F ×24 at 0.0000 0.0000 0.2670
Volume 140.2 Å³ per formula unit, formation energy -682 kcal/mol
Same arrangement of atoms: MgY2ZrO6, Cs2BiAuI6, Rb2LiMoF6, Pb2LuNbO6